## Crystal structures (computed, ±5 kJ/mol per atom)

### MgCeZr7O16
Space group P1 (No. 1), 25 atoms in the conventional cell
Cell: a = 5.577 Å, b = 7.023 Å, c = 7.680 Å, α = 90.06 °, β = 95.31 °, γ = 90.93 °
Ce ×1; neighbours 8 O at 2.29–3.24 Å
Mg ×1; neighbours 6 O at 1.97–2.04 Å
Zr ×1; neighbours 6 O at 2.00–2.16 Å
Zr ×1; neighbours 7 O at 2.08–2.28 Å
Zr ×1; neighbours 6 O at 1.98–2.29 Å
Zr ×1; neighbours 7 O at 2.01–2.54 Å
Zr ×1; neighbours 7 O at 2.08–2.29 Å
Zr ×1; neighbours 7 O at 2.03–2.39 Å
Zr ×1; neighbours 7 O at 2.07–2.36 Å
O ×1; neighbours 1 Mg at 2.02 Å, 2 Zr at 2.08–2.10 Å, 1 Ce at 2.35 Å
O ×1; neighbours 3 Zr at 2.12–2.23 Å, 1 Ce at 2.51 Å
O ×1; neighbours 1 Mg at 1.99 Å, 2 Zr at 2.08–2.15 Å, 1 Ce at 2.42 Å
O ×1; neighbours 1 Mg at 2.04 Å, 2 Zr at 2.04–2.07 Å, 1 Ce at 3.24 Å
O ×1; neighbours 1 Mg at 1.97 Å, 3 Zr at 2.09–2.28 Å
O ×1; neighbours 2 Zr at 1.98–2.08 Å, 1 Ce at 2.29 Å
O ×1; neighbours 3 Zr at 2.20–2.36 Å, 1 Ce at 2.45 Å
O ×1; neighbours 2 Zr at 2.00–2.01 Å, 1 Mg at 2.00 Å
O ×1; neighbours 3 Zr at 2.09–2.29 Å, 1 Ce at 2.40 Å
O ×1; neighbours 4 Zr at 2.03–2.54 Å
O ×1; neighbours 1 Mg at 1.99 Å, 2 Zr at 2.01–2.03 Å
O ×1; neighbours 3 Zr at 2.07–2.30 Å, 1 Ce at 2.36 Å
O ×1; neighbours 4 Zr at 2.11–2.36 Å
O ×1; neighbours 4 Zr at 2.14–2.39 Å
O ×1; neighbours 4 Zr at 2.13–2.34 Å
O ×1; neighbours 4 Zr at 2.10–2.29 Å
Volume 299.4 Å³ per formula unit, formation energy -8560 kJ/mol

### MgCe2Pb
Space group Fm-3m (No. 225), 16 atoms in the conventional cell
Cell: a = 7.770 Å
Ce ×8; neighbours 4 Mg at 3.36 Å, 4 Pb at 3.36 Å, 6 Ce at 3.88 Å
Mg ×4; neighbours 8 Ce at 3.36 Å
Pb ×4; neighbours 8 Ce at 3.36 Å
Volume 117.3 Å³ per formula unit, formation energy -160 kJ/mol

### Mg2CePm
Space group Fm-3m (No. 225), 16 atoms in the conventional cell
Cell: a = 7.725 Å
Ce ×4; neighbours 8 Mg at 3.35 Å, 6 Pm at 3.86 Å
Pm ×4; neighbours 8 Mg at 3.35 Å, 6 Ce at 3.86 Å
Mg ×8; neighbours 4 Ce at 3.35 Å, 4 Pm at 3.35 Å
Volume 115.3 Å³ per formula unit, formation energy -39 kJ/mol

### MgCePt
Space group P-62m (No. 189), 9 atoms in the conventional cell
Cell: a = 7.504 Å, c = 4.088 Å
Ce ×3; neighbours 5 Pt at 3.05–3.11 Å, 6 Mg at 3.30–3.39 Å, 6 Ce at 3.91–4.09 Å
Mg ×3; neighbours 4 Pt at 2.72–2.92 Å, 2 Mg at 3.11 Å, 6 Ce at 3.30–3.39 Å
Pt ×2; neighbours 3 Mg at 2.92 Å, 6 Ce at 3.05 Å
Pt ×1; neighbours 6 Mg at 2.72 Å, 3 Ce at 3.11 Å
Volume 66.4 Å³ per formula unit, formation energy -251 kJ/mol

* * *

## Crystal structures (±0.03 eV/atom)

Mg3CeO4
Space group Pm-3m (No. 221), 8 atoms in the conventional cell
Cell: a = 4.663 Å
Ce ×1 at 0.0000 0.0000 0.0000; neighbours 6 O at 2.33 Å
Mg ×3 at 0.0000 0.5000 0.5000; neighbours 6 O at 2.33 Å
O ×3 at 0.5000 0.0000 0.0000; neighbours 4 Mg at 2.33 Å, 2 Ce at 2.33 Å
O ×1 at 0.5000 0.5000 0.5000; neighbours 6 Mg at 2.33 Å
Volume 101.4 Å³ per formula unit, formation energy -2.584 eV/atom

RbMg6CeO8
Space group Pm (No. 6), 16 atoms in the conventional cell
Cell: a = 7.062 Å, b = 4.220 Å, c = 7.722 Å, β = 90.15 °
Rb ×1 at 0.1175 0.0000 0.5014; neighbours 5 O at 2.69–2.85 Å
Ce ×1 at 0.0895 0.0000 0.0007; neighbours 5 O at 2.20–2.50 Å
Mg ×1 at 0.4958 0.5000 0.9993; neighbours 4 O at 1.92–2.14 Å
Mg ×1 at 0.5950 0.5000 0.4994; neighbours 5 O at 2.02–2.17 Å
Mg ×1 at 0.8682 0.5000 0.7532; neighbours 5 O at 1.95–2.13 Å
Mg ×1 at 0.8689 0.5000 0.2478; neighbours 5 O at 1.95–2.13 Å
Mg ×1 at 0.5946 0.0000 0.7504; neighbours 5 O at 2.01–2.20 Å
Mg ×1 at 0.5953 0.0000 0.2484; neighbours 5 O at 2.01–2.20 Å
O ×1 at 0.8785 0.0000 0.7842; neighbours 3 Mg at 2.02–2.12 Å, 1 Ce at 2.24 Å, 1 Rb at 2.76 Å
O ×1 at 0.8796 0.0000 0.2171; neighbours 3 Mg at 2.02–2.12 Å, 1 Ce at 2.24 Å, 1 Rb at 2.76 Å
O ×1 at 0.5840 0.5000 0.7646; neighbours 5 Mg at 1.92–2.11 Å
O ×1 at 0.5849 0.5000 0.2341; neighbours 5 Mg at 1.92–2.11 Å
O ×1 at 0.0033 0.5000 0.0005; neighbours 2 Mg at 2.13 Å, 2 Ce at 2.20 Å
O ×1 at 0.8805 0.5000 0.5006; neighbours 3 Mg at 1.95–2.02 Å, 2 Rb at 2.69 Å
O ×1 at 0.4437 0.0000 0.9993; neighbours 4 Mg at 2.14–2.20 Å, 1 Ce at 2.50 Å
O ×1 at 0.5207 0.0000 0.4991; neighbours 4 Mg at 2.01–2.17 Å, 1 Rb at 2.85 Å
Volume 230.1 Å³ per formula unit, formation energy -2.768 eV/atom

RbMg14CeO16
Space group Pmmm (No. 47), 32 atoms in the conventional cell
Cell: a = 4.473 Å, b = 8.656 Å, c = 8.901 Å
Rb ×1 at 0.5000 0.0000 0.5000; neighbours 6 O at 2.24–2.44 Å
Ce ×1 at 0.5000 0.0000 0.0000; neighbours 6 O at 2.14–2.35 Å
Mg ×1 at 0.5000 0.5000 0.0000; neighbours 6 O at 1.98–2.24 Å
Mg ×1 at 0.5000 0.5000 0.5000; neighbours 6 O at 1.89–2.26 Å
Mg ×2 at 0.0000 0.0000 0.2675; neighbours 6 O at 2.07–2.38 Å
Mg ×2 at 0.0000 0.5000 0.2539; neighbours 6 O at 2.15–2.26 Å
Mg ×2 at 0.0000 0.2665 0.0000; neighbours 6 O at 2.02–2.31 Å
Mg ×2 at 0.0000 0.2575 0.5000; neighbours 6 O at 2.10–2.25 Å
Mg ×4 at 0.5000 0.2627 0.2600; neighbours 6 O at 2.06–2.32 Å
O ×2 at 0.5000 0.2711 0.0000; neighbours 5 Mg at 1.98–2.32 Å, 1 Ce at 2.35 Å
O ×2 at 0.5000 0.2819 0.5000; neighbours 5 Mg at 1.89–2.25 Å, 1 Rb at 2.44 Å
O ×4 at 0.0000 0.2512 0.2502; neighbours 6 Mg at 2.15–2.24 Å
O ×1 at 0.0000 0.0000 0.0000; neighbours 2 Ce at 2.24 Å, 4 Mg at 2.31–2.38 Å
O ×1 at 0.0000 0.0000 0.5000; neighbours 4 Mg at 2.07–2.23 Å, 2 Rb at 2.24 Å
O ×1 at 0.0000 0.5000 0.0000; neighbours 6 Mg at 2.02–2.26 Å
O ×1 at 0.0000 0.5000 0.5000; neighbours 6 Mg at 2.10–2.24 Å
O ×2 at 0.5000 0.0000 0.2403; neighbours 1 Ce at 2.14 Å, 4 Mg at 2.25–2.28 Å, 1 Rb at 2.31 Å
O ×2 at 0.5000 0.5000 0.2465; neighbours 6 Mg at 2.06–2.26 Å
Volume 344.6 Å³ per formula unit, formation energy -2.782 eV/atom

MgCe2Ti4O12
Space group C2 (No. 5), 38 atoms in the conventional cell
Cell: a = 11.048 Å, b = 8.725 Å, c = 5.156 Å, β = 114.57 °
Ce ×2 at 0.0000 0.8143 0.0000; neighbours 8 O at 2.36–2.65 Å
Ce ×2 at 0.0000 0.1889 0.5000; neighbours 8 O at 2.40–2.64 Å
Mg ×2 at 0.0000 0.4282 0.0000; neighbours 6 O at 2.05–2.14 Å
Ti ×4 at 0.7710 0.5782 0.3060; neighbours 6 O at 1.87–2.12 Å
Ti ×4 at 0.2629 0.4114 0.2264; neighbours 6 O at 1.87–2.10 Å
O ×4 at 0.1349 0.7388 0.7675; neighbours 2 Ti at 1.87 Å, 1 Ce at 2.36 Å
O ×4 at 0.8593 0.2644 0.7331; neighbours 2 Ti at 1.94–2.12 Å, 1 Mg at 2.14 Å, 1 Ce at 2.42 Å
O ×4 at 0.8653 0.4224 0.1959; neighbours 2 Ti at 1.94–2.05 Å, 1 Mg at 2.12 Å, 1 Ce at 2.62 Å
O ×4 at 0.1365 0.5734 0.2869; neighbours 2 Ti at 1.92–2.10 Å, 1 Mg at 2.05 Å, 1 Ce at 2.65 Å
O ×4 at 0.6352 0.4661 0.3949; neighbours 2 Ti at 1.87–2.00 Å, 2 Ce at 2.37–2.64 Å
O ×4 at 0.3632 0.5380 0.0940; neighbours 2 Ti at 1.88–2.01 Å, 2 Ce at 2.40–2.63 Å
Volume 226.0 Å³ per formula unit, formation energy -3.446 eV/atom